Crystal structures (computed, from a machine-learned potential, ±0.05 eV per atom)

### CrH32B6C8O2
Space group P2_1/c (No. 14), 98 atoms in the conventional cell
Cell: a = 9.040 Å, b = 8.612 Å, c = 12.481 Å, β = 123.16 °
Cr ×2 at 0.5000 0.5000 0.0000
B ×4 at 0.2325 0.3460 0.8393
B ×4 at 0.3308 0.2640 0.9961
B ×4 at 0.3054 0.1464 0.8675
H ×4 at 0.4783 0.3098 0.0807
H ×4 at 0.2290 0.2650 0.0290
H ×4 at 0.3705 0.1233 0.9994
H ×4 at 0.4374 0.1152 0.8715
H ×4 at 0.0827 0.3822 0.7961
H ×4 at 0.2272 0.2505 0.7610
H ×4 at 0.3138 0.4478 0.8232
H ×4 at 0.1914 0.0502 0.8227
H ×4 at 0.9861 0.1391 0.0406
H ×4 at 0.7648 0.0785 0.9338
H ×4 at 0.8120 0.2474 0.7980
H ×4 at 0.9322 0.3818 0.9232
H ×4 at 0.7320 0.1927 0.0937
H ×4 at 0.9005 0.3335 0.1357
H ×4 at 0.6431 0.4990 0.8198
H ×4 at 0.5361 0.3144 0.7769
C ×4 at 0.7933 0.2663 0.0578
C ×4 at 0.6534 0.3783 0.8486
C ×4 at 0.8501 0.1790 0.9806
C ×4 at 0.8230 0.2993 0.8815
O ×4 at 0.6602 0.3758 0.9676
Volume 406.7 Å³ per formula unit, formation energy −8.35 eV per formula unit

---

### SrPtTl2
Space group Cmcm (No. 63), 16 atoms in the conventional cell
Cell: a = 4.463 Å, b = 10.884 Å, c = 8.034 Å
Sr ×4 at 0.5000 0.4315 0.7500
Tl ×8 at 0.5000 0.1440 0.5506
Pt ×4 at 0.0000 0.2158 0.7500
Volume 97.6 Å³ per formula unit, formation energy −2.12 eV per formula unit

Crystal structures (±1.2 kcal/mol per atom)

### Sr2ZrTiO6
Space group I4/m (No. 87), 20 atoms in the conventional cell
Cell: a = 5.615 Å, c = 8.069 Å
Sr ×4 at 0.0000 0.5000 0.7500
Zr ×2 at 0.0000 0.0000 0.5000
Ti ×2 at 0.5000 0.5000 0.5000
O ×4 at 0.5000 0.5000 0.7429
O ×8 at 0.2849 0.8002 0.0000
Volume 127.2 Å³ per formula unit, formation energy -821 kcal/mol
Same arrangement of atoms: Sr2CaWO6, Sr2NiTeO6, Ca2MnTiO6, Sr2ZnMoO6

### Li2Cr2H3P4O16
Space group P1 (No. 1), 27 atoms in the conventional cell
Cell: a = 4.818 Å, b = 7.287 Å, c = 7.861 Å, α = 89.92 °, β = 89.29 °, γ = 77.24 °
Li ×1 at 0.3664 0.1553 0.8667
Li ×1 at 0.5914 0.8437 0.1286
Cr ×1 at 0.9883 0.5031 0.9969
Cr ×1 at 0.4887 0.9972 0.5008
P ×1 at 0.1047 0.7441 0.3393
P ×1 at 0.3729 0.7574 0.8407
P ×1 at 0.6034 0.2508 0.1623
P ×1 at 0.8710 0.2515 0.6605
H ×1 at 0.3981 0.5272 0.4869
H ×1 at 0.8945 0.4981 0.5220
H ×1 at 0.9353 0.0313 0.0171
O ×1 at 0.9668 0.3044 0.8359
O ×1 at 0.1178 0.1425 0.5607
O ×1 at 0.1709 0.6176 0.8345
O ×1 at 0.2141 0.5497 0.4296
O ×1 at 0.3455 0.3404 0.0542
O ×1 at 0.5242 0.1911 0.3340
O ×1 at 0.2517 0.9335 0.9423
O ×1 at 0.3454 0.8483 0.3209
O ×1 at 0.6308 0.1476 0.6807
O ×1 at 0.7333 0.0646 0.0580
O ×1 at 0.4532 0.7986 0.6617
O ×1 at 0.6369 0.6530 0.9434
O ×1 at 0.7421 0.4402 0.5645
O ×1 at 0.8151 0.3777 0.1676
O ×1 at 0.8602 0.8520 0.4421
O ×1 at 0.0039 0.6960 0.1641
Volume 269.1 Å³ per formula unit, formation energy -1389 kcal/mol